# Crystal structures (calculated, ±0.05 eV/atom)

YAl2N3
Space group Cmc2_1 (No. 36), 24 atoms in the conventional cell
Cell: a = 10.138 Å, b = 5.726 Å, c = 5.101 Å
Y ×4 at 0.0000 0.1940 0.9618
Al ×8 at 0.1758 0.6651 0.9897
N ×8 at 0.1941 0.6381 0.3555
N ×4 at 0.5000 0.7116 0.4357
Volume 74.0 Å³ per formula unit, formation energy -1.604 eV/atom

Al3Zr5N
Space group P6_3/mcm (No. 193), 18 atoms in the conventional cell
Cell: a = 8.175 Å, c = 5.632 Å
Zr ×6 at 0.0000 0.7764 0.7500
Zr ×4 at 0.6667 0.3333 0.5000
Al ×6 at 0.0000 0.4034 0.7500
N ×2 at 0.0000 0.0000 0.5000
Volume 163.0 Å³ per formula unit, formation energy -0.771 eV/atom

AlZr3N
Space group Cmcm (No. 63), 20 atoms in the conventional cell
Cell: a = 3.347 Å, b = 11.468 Å, c = 8.957 Å
Zr ×4 at 0.5000 0.0446 0.7500
Zr ×8 at 0.5000 0.3726 0.5422
Al ×4 at 0.5000 0.2526 0.2500
N ×4 at 0.5000 0.0000 0.5000
Volume 86.0 Å³ per formula unit, formation energy -1.067 eV/atom

AlZr3N4
Space group P4/mmm (No. 123), 8 atoms in the conventional cell
Cell: a = 3.180 Å, c = 8.862 Å
Zr ×2 at 0.0000 0.0000 0.7507
Zr ×1 at 0.5000 0.5000 0.5000
Al ×1 at 0.5000 0.5000 0.0000
N ×2 at 0.5000 0.5000 0.2265
N ×1 at 0.0000 0.0000 0.0000
N ×1 at 0.0000 0.0000 0.5000
Volume 89.6 Å³ per formula unit, formation energy -1.623 eV/atom

NaAl3
Space group I4/mmm (No. 139), 8 atoms in the conventional cell
Cell: a = 4.249 Å, c = 8.324 Å
Na ×2 at 0.0000 0.0000 0.0000
Al ×4 at 0.5000 0.0000 0.7500
Al ×2 at 0.5000 0.5000 0.0000
Volume 75.1 Å³ per formula unit, formation energy 0.180 eV/atom

NaAl3
Space group I4/mmm (No. 139), 8 atoms in the conventional cell
Cell: a = 4.883 Å, c = 6.335 Å
Na ×2 at 0.0000 0.0000 0.0000
Al ×4 at 0.5000 0.0000 0.7500
Al ×2 at 0.0000 0.0000 0.5000
Volume 75.5 Å³ per formula unit, formation energy 0.213 eV/atom

NaAl3
Space group Pm-3m (No. 221), 4 atoms in the conventional cell
Cell: a = 4.206 Å
Na ×1 at 0.0000 0.0000 0.0000
Al ×3 at 0.0000 0.5000 0.5000
Volume 74.4 Å³ per formula unit, formation energy 0.161 eV/atom

NaAlNbP3O12
Space group R3c (No. 161), 108 atoms in the conventional cell
Cell: a = 8.467 Å, c = 21.676 Å
Na ×6 at 0.6667 0.3333 0.8284
Nb ×6 at 0.6667 0.3333 0.9759
Al ×6 at 0.6667 0.3333 0.6884
P ×18 at 0.6269 0.6813 0.9188
O ×18 at 0.5315 0.6952 0.9749
O ×18 at 0.8052 0.9830 0.6931
O ×18 at 0.6997 0.1788 0.7444
O ×18 at 0.6448 0.5068 0.9212
Volume 224.3 Å³ per formula unit, formation energy -2.781 eV/atom


# Crystal structures (±0.03 eV per atom)

### Na6Al5Nb3P12O48
Space group P1 (No. 1), 222 atoms in the conventional cell
Cell: a = 8.458 Å, b = 14.649 Å, c = 21.600 Å, α = 90.22 °, β = 90.02 °, γ = 90.01 °
Na: neighbours 5 to 8 O at 2.25–3.01 Å
Nb: neighbours 6 O at 1.91–1.98 Å
Al: neighbours 6 O at 1.80–2.02 Å
P: neighbours 4 O at 1.49–1.60 Å
O: neighbours 1 P at 1.49–1.60 Å, 0 to 1 Nb at 1.91–1.98 Å, 0 to 3 Na at 2.25–3.01 Å, 0 to 1 Al at 1.80–2.02 Å
Volume 892.1 Å³ per formula unit, formation energy -206.88 eV per formula unit

### Na10Al7NbP12O48
Space group P1 (No. 1), 234 atoms in the conventional cell
Cell: a = 8.473 Å, b = 14.669 Å, c = 21.159 Å, α = 90.03 °, β = 90.02 °, γ = 90.00 °
Na: neighbours 6 to 8 O at 2.27–2.90 Å
Nb: neighbours 6 O at 1.91–1.99 Å
Al: neighbours 6 O at 1.81–2.00 Å
P: neighbours 4 O at 1.50–1.58 Å
O: neighbours 1 P at 1.50–1.58 Å, 0 to 1 Nb at 1.91–1.99 Å, 0 to 1 Al at 1.81–2.00 Å, 0 to 3 Na at 2.27–2.90 Å
Volume 876.6 Å³ per formula unit, formation energy -220.13 eV per formula unit

### Na4Al3NbP6O24
Space group P1 (No. 1), 114 atoms in the conventional cell
Cell: a = 8.456 Å, b = 8.462 Å, c = 21.413 Å, α = 89.95 °, β = 89.89 °, γ = 60.03 °
Na: neighbours 5 to 8 O at 2.25–3.02 Å
Nb: neighbours 6 O at 1.92–1.98 Å
Al: neighbours 6 O at 1.82–2.01 Å
P: neighbours 4 O at 1.49–1.58 Å
O: neighbours 1 P at 1.49–1.58 Å, 0 to 1 Al at 1.82–2.01 Å, 0 to 3 Na at 2.25–3.02 Å, 0 to 1 Nb at 1.92–1.98 Å
Volume 442.5 Å³ per formula unit, formation energy -106.79 eV per formula unit